Crystal structures (computed, ±0.03 eV per atom)

### EuVSe2O8
Space group P-1 (No. 2), 48 atoms in the conventional cell
Cell: a = 6.688 Å, b = 7.101 Å, c = 13.332 Å, α = 89.05 °, β = 88.91 °, γ = 89.95 °
Eu ×2 at 0.3733 0.2535 0.8636; neighbours 9 O at 2.29–2.70 Å
Eu ×2 at 0.9238 0.2480 0.0687; neighbours 9 O at 2.27–2.66 Å
V ×2 at 0.3868 0.4814 0.3851; neighbours 6 O at 1.64–2.31 Å
V ×2 at 0.6406 0.0360 0.6075; neighbours 6 O at 1.63–2.35 Å
Se ×2 at 0.9653 0.2555 0.3508; neighbours 3 O at 1.66–1.72 Å
Se ×2 at 0.4519 0.2485 0.1393; neighbours 3 O at 1.70 Å
Se ×2 at 0.2056 0.2464 0.5890; neighbours 3 O at 1.66–1.74 Å
Se ×2 at 0.8930 0.2544 0.8381; neighbours 3 O at 1.69–1.72 Å
O ×2 at 0.0999 0.4450 0.3906; neighbours 1 Se at 1.72 Å, 1 V at 1.94 Å
O ×2 at 0.9070 0.9326 0.6007; neighbours 1 Se at 1.71 Å, 1 V at 1.93 Å
O ×2 at 0.0273 0.2468 0.2298; neighbours 1 Se at 1.66 Å, 1 Eu at 2.27 Å
O ×2 at 0.6176 0.0742 0.1099; neighbours 1 Se at 1.71 Å, 2 Eu at 2.35–2.44 Å
O ×2 at 0.3812 0.5792 0.8942; neighbours 1 Se at 1.71 Å, 2 Eu at 2.36–2.43 Å
O ×2 at 0.2910 0.2477 0.0417; neighbours 1 Se at 1.70 Å, 2 Eu at 2.43–2.47 Å
O ×2 at 0.3615 0.0586 0.5608; neighbours 1 Se at 1.73 Å, 2 V at 1.98–2.35 Å
O ×2 at 0.6413 0.5641 0.4436; neighbours 1 Se at 1.74 Å, 2 V at 1.98–2.31 Å
O ×2 at 0.2102 0.2477 0.7133; neighbours 1 Se at 1.66 Å, 1 Eu at 2.30 Å
O ×2 at 0.9712 0.5778 0.1017; neighbours 1 Se at 1.72 Å, 3 Eu at 2.41–2.65 Å
O ×2 at 0.0279 0.0819 0.8979; neighbours 1 Se at 1.72 Å, 3 Eu at 2.40–2.66 Å
O ×2 at 0.6961 0.2516 0.9189; neighbours 1 Se at 1.69 Å, 2 Eu at 2.29–2.53 Å
O ×2 at 0.5750 0.4402 0.7299; neighbours 1 V at 1.64 Å, 1 Eu at 2.57 Å
O ×2 at 0.4034 0.9327 0.2734; neighbours 1 V at 1.63 Å, 1 Eu at 2.70 Å
O ×2 at 0.2942 0.7498 0.4328; neighbours 2 V at 1.66–2.11 Å
O ×2 at 0.4379 0.2536 0.3787; neighbours 2 V at 1.66–2.13 Å
Volume 158.2 Å³ per formula unit, formation energy -23.50 eV per formula unit

### Eu2SiO4
Space group Pnma (No. 62), 28 atoms in the conventional cell
Cell: a = 7.057 Å, b = 5.541 Å, c = 9.777 Å
Eu ×4 at 0.3460 0.2500 0.5750; neighbours 10 O at 2.39–3.16 Å
Eu ×4 at 0.0053 0.2500 0.3040; neighbours 9 O at 2.50–3.01 Å
Si ×4 at 0.7780 0.2500 0.5790; neighbours 4 O at 1.62–1.64 Å
O ×4 at 0.0069 0.2500 0.5767; neighbours 1 Si at 1.62 Å, 4 Eu at 2.39–3.01 Å
O ×4 at 0.6869 0.2500 0.4242; neighbours 1 Si at 1.64 Å, 5 Eu at 2.54–2.82 Å
O ×8 at 0.6952 0.4903 0.6530; neighbours 1 Si at 1.62 Å, 5 Eu at 2.50–3.16 Å
Volume 95.6 Å³ per formula unit, formation energy -23.72 eV per formula unit

### Eu2SiO5
Space group C2/c (No. 15), 64 atoms in the conventional cell
Cell: a = 14.535 Å, b = 6.818 Å, c = 10.588 Å, β = 122.13 °
Eu ×8 at 0.6428 0.1230 0.3337; neighbours 7 O at 2.26–3.06 Å
Eu ×8 at 0.4634 0.7535 0.0363; neighbours 7 O at 2.27–2.61 Å
Si ×8 at 0.8196 0.0880 0.1914; neighbours 4 O at 1.61–1.64 Å
O ×8 at 0.3020 0.4354 0.0621; neighbours 1 Si at 1.63 Å, 2 Eu at 2.33 Å
O ×8 at 0.9088 0.9953 0.3536; neighbours 1 Si at 1.63 Å, 3 Eu at 2.37–3.06 Å
O ×8 at 0.7049 0.1416 0.1726; neighbours 1 Si at 1.61 Å, 2 Eu at 2.32–2.37 Å
O ×8 at 0.6180 0.7837 0.3166; neighbours 1 Si at 1.64 Å, 3 Eu at 2.33–2.61 Å
O ×8 at 0.4824 0.0927 0.1032; neighbours 4 Eu at 2.26–2.39 Å
Volume 111.1 Å³ per formula unit, formation energy -27.66 eV per formula unit

### SrSmEuVO6
Space group P1 (No. 1), 40 atoms in the conventional cell
Cell: a = 8.004 Å, b = 8.144 Å, c = 8.219 Å, α = 89.94 °, β = 89.40 °, γ = 89.78 °
Sr ×1 at 0.5001 0.0186 0.5118; neighbours 10 O at 2.56–3.18 Å
Sr ×1 at 0.5003 0.0154 0.9743; neighbours 9 O at 2.37–3.24 Å
Sr ×1 at 0.9975 0.9601 0.4976; neighbours 9 O at 2.39–3.32 Å
Sr ×1 at 0.0078 0.4755 0.0072; neighbours 10 O at 2.56–3.13 Å
Sm ×1 at 0.2330 0.7608 0.7519; neighbours 6 O at 2.25–2.30 Å
Sm ×1 at 0.7405 0.7390 0.2568; neighbours 6 O at 2.26–2.31 Å
Sm ×1 at 0.7662 0.2484 0.7481; neighbours 6 O at 2.21–2.32 Å
Sm ×1 at 0.2660 0.2496 0.2468; neighbours 6 O at 2.21–2.34 Å
Eu ×1 at 0.0015 0.4834 0.4799; neighbours 7 O at 2.25–2.90 Å
Eu ×1 at 0.4978 0.5573 0.9904; neighbours 9 O at 2.28–3.27 Å
Eu ×1 at 0.0076 0.9823 0.0561; neighbours 9 O at 2.34–3.16 Å
Eu ×1 at 0.5009 0.5125 0.5551; neighbours 9 O at 2.31–2.95 Å
V ×1 at 0.7490 0.2484 0.2379; neighbours 6 O at 1.78–2.08 Å
V ×1 at 0.2525 0.2544 0.7466; neighbours 6 O at 1.83–2.06 Å
V ×1 at 0.2559 0.7411 0.2512; neighbours 6 O at 1.82–2.09 Å
V ×1 at 0.7504 0.7522 0.7561; neighbours 6 O at 1.81–2.04 Å
O ×1 at 0.9858 0.3003 0.2747; neighbours 1 V at 1.97 Å, 2 Eu at 2.26–3.16 Å, 1 Sm at 2.29 Å, 2 Sr at 2.62–3.32 Å
O ×1 at 0.0322 0.3319 0.7111; neighbours 1 V at 1.90 Å, 1 Sm at 2.26 Å, 1 Eu at 2.28 Å, 1 Sr at 2.71 Å
O ×1 at 0.0178 0.7131 0.2099; neighbours 1 V at 1.95 Å, 1 Sm at 2.26 Å, 2 Eu at 2.53–2.90 Å, 2 Sr at 2.56–3.11 Å
O ×1 at 0.9607 0.7571 0.8360; neighbours 1 V at 1.81 Å, 1 Sm at 2.28 Å, 1 Eu at 2.61 Å, 2 Sr at 2.72–3.25 Å
O ×1 at 0.8138 0.1937 0.0121; neighbours 1 V at 1.97 Å, 1 Sm at 2.25 Å, 1 Eu at 2.34 Å, 2 Sr at 2.78–2.92 Å
O ×1 at 0.6772 0.7817 0.9925; neighbours 1 V at 2.04 Å, 1 Sm at 2.26 Å, 2 Eu at 2.33–3.16 Å, 1 Sr at 2.37 Å
O ×1 at 0.2013 0.1927 0.9754; neighbours 1 V at 1.99 Å, 1 Sm at 2.34 Å, 1 Eu at 2.40 Å, 2 Sr at 2.78 Å
O ×1 at 0.2967 0.7920 0.0224; neighbours 1 V at 1.95 Å, 1 Sm at 2.30 Å, 1 Sr at 2.48 Å, 2 Eu at 2.51–2.79 Å
O ×1 at 0.8158 0.0057 0.2736; neighbours 1 V at 2.07 Å, 1 Sm at 2.26 Å, 1 Eu at 2.35 Å, 2 Sr at 2.39–3.18 Å
O ×1 at 0.2035 0.9781 0.2730; neighbours 1 V at 1.98 Å, 1 Sm at 2.28 Å, 1 Eu at 2.39 Å, 2 Sr at 2.47–3.11 Å
O ×1 at 0.7533 0.9829 0.6956; neighbours 1 V at 1.94 Å, 1 Sm at 2.21 Å, 3 Sr at 2.54–3.05 Å
O ×1 at 0.2267 0.0294 0.6862; neighbours 1 V at 1.91 Å, 1 Sm at 2.25 Å, 3 Sr at 2.48–3.24 Å
O ×1 at 0.5399 0.1745 0.2288; neighbours 1 V at 1.78 Å, 1 Sm at 2.28 Å, 2 Sr at 2.49–2.67 Å
O ×1 at 0.4794 0.2299 0.7605; neighbours 1 V at 1.83 Å, 1 Sm at 2.30 Å, 2 Sr at 2.48–2.68 Å, 2 Eu at 2.86–3.27 Å
O ×1 at 0.4652 0.7486 0.3342; neighbours 1 V at 1.82 Å, 1 Sm at 2.29 Å, 1 Sr at 2.66 Å, 2 Eu at 2.66–3.24 Å
O ×1 at 0.5108 0.7665 0.7052; neighbours 1 V at 1.97 Å, 1 Sm at 2.25 Å, 2 Eu at 2.41–2.90 Å, 2 Sr at 2.60–3.00 Å
O ×1 at 0.7183 0.3211 0.4793; neighbours 1 V at 2.08 Å, 1 Sm at 2.32 Å, 2 Eu at 2.41–2.63 Å, 1 Sr at 3.04 Å
O ×1 at 0.8017 0.6914 0.5266; neighbours 1 V at 1.99 Å, 1 Sm at 2.31 Å, 2 Eu at 2.35–2.83 Å, 1 Sr at 2.71 Å
O ×1 at 0.2936 0.3222 0.5075; neighbours 1 V at 2.06 Å, 1 Sm at 2.24 Å, 2 Eu at 2.31–2.69 Å, 1 Sr at 2.97 Å
O ×1 at 0.1867 0.6898 0.4917; neighbours 1 V at 2.09 Å, 2 Eu at 2.25–2.95 Å, 1 Sm at 2.25 Å, 1 Sr at 2.67 Å
O ×1 at 0.7059 0.4733 0.1722; neighbours 1 V at 1.94 Å, 1 Sm at 2.29 Å, 1 Eu at 2.35 Å, 1 Sr at 2.76 Å
O ×1 at 0.2856 0.5118 0.1820; neighbours 1 V at 1.96 Å, 1 Sm at 2.21 Å, 1 Eu at 2.33 Å, 1 Sr at 2.68 Å
O ×1 at 0.6949 0.5167 0.7846; neighbours 1 V at 1.98 Å, 1 Sm at 2.28 Å, 2 Eu at 2.32–2.46 Å, 1 Sr at 3.13 Å
O ×1 at 0.3063 0.4966 0.7969; neighbours 1 V at 2.06 Å, 1 Sm at 2.26 Å, 2 Eu at 2.28–2.52 Å, 1 Sr at 2.94 Å
Volume 133.9 Å³ per formula unit, formation energy -31.62 eV per formula unit

### SmEuTi4O12
Space group P1 (No. 1), 18 atoms in the conventional cell
Cell: a = 5.278 Å, b = 5.597 Å, c = 7.503 Å, α = 91.17 °, β = 90.02 °, γ = 90.11 °
Sm ×1 at 0.9839 0.9242 0.5160; neighbours 9 O at 2.31–3.00 Å
Eu ×1 at 0.4845 0.5765 0.9837; neighbours 9 O at 2.30–3.01 Å
Ti ×1 at 0.4766 0.0226 0.7583; neighbours 6 O at 1.83–2.20 Å
Ti ×1 at 0.5028 0.0456 0.2470; neighbours 6 O at 1.83–2.17 Å
Ti ×1 at 0.9765 0.4784 0.7428; neighbours 6 O at 1.83–2.18 Å
Ti ×1 at 0.0036 0.4549 0.2523; neighbours 6 O at 1.83–2.17 Å
O ×1 at 0.2258 0.7879 0.7763; neighbours 2 Ti at 1.87–2.18 Å, 1 Eu at 2.40 Å, 1 Sm at 2.47 Å
O ×1 at 0.2125 0.7863 0.2291; neighbours 2 Ti at 2.11–2.17 Å, 1 Sm at 2.57 Å, 1 Eu at 2.60 Å
O ×1 at 0.7963 0.2009 0.7092; neighbours 2 Ti at 1.83–2.00 Å, 1 Sm at 2.32 Å
O ×1 at 0.8194 0.1844 0.2970; neighbours 2 Ti at 1.83–1.88 Å, 1 Sm at 2.38 Å
O ×1 at 0.2964 0.2986 0.7915; neighbours 2 Ti at 1.83–2.00 Å, 1 Eu at 2.32 Å
O ×1 at 0.3198 0.3159 0.2019; neighbours 2 Ti at 1.83–1.88 Å, 1 Eu at 2.38 Å
O ×1 at 0.7259 0.7110 0.7236; neighbours 2 Ti at 1.87–2.20 Å, 1 Sm at 2.40 Å, 1 Eu at 2.46 Å
O ×1 at 0.7130 0.7140 0.2712; neighbours 2 Ti at 2.12–2.17 Å, 1 Eu at 2.57 Å, 1 Sm at 2.59 Å
O ×1 at 0.4230 0.0023 0.4907; neighbours 2 Ti at 1.90–2.03 Å, 2 Sm at 2.37–3.00 Å
O ×1 at 0.5592 0.9807 0.0041; neighbours 2 Ti at 1.88–1.91 Å, 1 Eu at 2.30 Å
O ×1 at 0.0589 0.5180 0.4959; neighbours 2 Ti at 1.88–1.92 Å, 1 Sm at 2.31 Å
O ×1 at 0.9218 0.4977 0.0093; neighbours 2 Ti at 1.89–2.02 Å, 2 Eu at 2.36–3.01 Å
Volume 221.6 Å³ per formula unit, formation energy -54.48 eV per formula unit

### SmEu2VO6
Space group Fm-3m (No. 225), 40 atoms in the conventional cell
Cell: a = 8.170 Å
Sm ×4 at 0.5000 0.0000 0.0000; neighbours 6 O at 2.21 Å
Eu ×8 at 0.7500 0.7500 0.7500; neighbours 12 O at 2.89 Å
V ×4 at 0.5000 0.0000 0.5000; neighbours 6 O at 1.87 Å
O ×24 at 0.7711 0.0000 0.0000; neighbours 1 V at 1.87 Å, 1 Sm at 2.21 Å, 4 Eu at 2.89 Å
Volume 136.3 Å³ per formula unit, formation energy -30.61 eV per formula unit

### Eu2Sn2O7
Space group Fd-3m (No. 227), 88 atoms in the conventional cell, origin choice 2
Cell: a = 10.439 Å
Eu ×16 at 0.0000 0.5000 0.5000; neighbours 8 O at 2.26–2.52 Å
Sn ×16 at 0.0000 0.5000 0.0000; neighbours 6 O at 2.05 Å
O ×48 at 0.6250 0.3350 0.1250; neighbours 2 Sn at 2.05 Å, 2 Eu at 2.52 Å
O ×8 at 0.8750 0.3750 0.3750; neighbours 4 Eu at 2.26 Å
Volume 142.2 Å³ per formula unit, formation energy -30.38 eV per formula unit

### SrEuZrSnO6
Space group F-43m (No. 216), 40 atoms in the conventional cell
Cell: a = 8.154 Å
Sr ×4 at 0.0000 0.0000 0.0000; neighbours 12 O at 2.88 Å
Eu ×4 at 0.5000 0.5000 0.5000; neighbours 12 O at 2.88 Å
Zr ×4 at 0.7500 0.2500 0.2500; neighbours 6 O at 2.06 Å
Sn ×4 at 0.2500 0.2500 0.2500; neighbours 6 O at 2.02 Å
O ×24 at 0.4979 0.2500 0.2500; neighbours 1 Sn at 2.02 Å, 1 Zr at 2.06 Å, 2 Eu at 2.88 Å, 2 Sr at 2.88 Å
Volume 135.5 Å³ per formula unit, formation energy -31.10 eV per formula unit